# Relaxed crystal structures (computed, from a machine-learned potential, ±5 kJ/mol per atom)

### Mg14TiCo
Space group Pm (No. 6), 16 atoms in the conventional cell
Cell: a = 6.217 Å, b = 9.954 Å, c = 6.225 Å, β = 118.32 °
Mg ×1 at 0.8305 0.5000 0.1617; neighbours 12 Mg at 3.08–3.23 Å
Mg ×1 at 0.8304 0.5000 0.6631; neighbours 12 Mg at 3.07–3.28 Å
Mg ×1 at 0.3447 0.0000 0.6579; neighbours 8 Mg at 2.91–3.18 Å, 2 Ti at 2.95–3.29 Å, 2 Co at 2.97–3.47 Å
Mg ×1 at 0.3385 0.5000 0.6656; neighbours 12 Mg at 3.07–3.34 Å
Mg ×1 at 0.3317 0.0000 0.1409; neighbours 2 Co at 2.93–3.38 Å, 8 Mg at 3.01–3.18 Å, 2 Ti at 3.17–3.23 Å
Mg ×1 at 0.3291 0.5000 0.1674; neighbours 12 Mg at 3.07–3.25 Å
Mg ×2 at 0.6848 0.2240 0.8512; neighbours 10 Mg at 2.91–3.37 Å, 1 Co at 3.08 Å, 1 Ti at 3.11 Å
Mg ×2 at 0.6596 0.2421 0.3322; neighbours 1 Co at 2.84 Å, 1 Ti at 2.88 Å, 10 Mg at 3.01–3.19 Å
Mg ×2 at 0.1466 0.2323 0.3325; neighbours 1 Co at 2.87 Å, 11 Mg at 2.93–3.37 Å
Mg ×2 at 0.1605 0.2501 0.8303; neighbours 11 Mg at 3.02–3.21 Å, 1 Ti at 3.04 Å
Ti ×1 at 0.8504 0.0000 0.6130; neighbours 1 Co at 2.31 Å, 10 Mg at 2.88–3.29 Å
Co ×1 at 0.8418 0.0000 0.2382; neighbours 1 Ti at 2.31 Å, 10 Mg at 2.84–3.47 Å
Volume 339.1 Å³ per formula unit, formation energy 118 kJ/mol

### MgTm4Co
Space group F-43m (No. 216), 96 atoms in the conventional cell
Cell: a = 13.346 Å
Tm ×16 at 0.8443 0.3443 0.3443; neighbours 3 Co at 2.74 Å, 9 Tm at 3.40–3.61 Å, 3 Mg at 3.45 Å
Tm ×24 at 0.6869 0.0000 0.0000; neighbours 2 Co at 2.72 Å, 2 Mg at 3.46 Å, 10 Tm at 3.53–3.61 Å
Tm ×24 at 0.0614 0.2500 0.2500; neighbours 2 Mg at 3.23 Å, 2 Co at 3.40 Å, 10 Tm at 3.40–3.56 Å
Mg ×16 at 0.0796 0.0796 0.0796; neighbours 3 Mg at 3.00 Å, 9 Tm at 3.23–3.46 Å
Co ×16 at 0.6400 0.1400 0.1400; neighbours 9 Tm at 2.72–3.40 Å
Volume 148.6 Å³ per formula unit, formation energy −83 kJ/mol

### Mg14YCo
Space group P-6m2 (No. 187), 16 atoms in the conventional cell
Cell: a = 6.397 Å, c = 10.082 Å
Y ×1 at 0.6667 0.3333 0.0000; neighbours 12 Mg at 3.20–3.23 Å
Mg ×3 at 0.6810 0.8405 0.0000; neighbours 10 Mg at 3.06–3.34 Å, 2 Y at 3.20 Å
Mg ×3 at 0.6585 0.8292 0.5000; neighbours 10 Mg at 3.02–3.28 Å, 2 Co at 3.20 Å
Mg ×6 at 0.8276 0.1724 0.2670; neighbours 1 Co at 2.95 Å, 10 Mg at 3.02–3.31 Å, 1 Y at 3.23 Å
Mg ×2 at 0.3333 0.6667 0.2377; neighbours 12 Mg at 3.07–3.21 Å
Co ×1 at 0.6667 0.3333 0.5000; neighbours 12 Mg at 2.95–3.20 Å
Volume 357.3 Å³ per formula unit, formation energy 98 kJ/mol

### Mg6YCo
Space group Amm2 (No. 38), 16 atoms in the conventional cell
Cell: a = 4.949 Å, b = 5.942 Å, c = 11.942 Å
Y ×2 at 0.5000 0.0000 0.1857; neighbours 2 Co at 3.01 Å, 14 Mg at 3.12–4.09 Å
Mg ×4 at 0.5000 0.2471 0.4349; neighbours 1 Co at 2.89 Å, 8 Mg at 2.94–3.33 Å, 2 Y at 3.32–3.35 Å
Mg ×4 at 0.0000 0.7430 0.0797; neighbours 7 Mg at 2.89–3.51 Å, 2 Co at 2.96 Å, 2 Y at 3.17 Å
Mg ×2 at 0.0000 0.0000 0.3444; neighbours 10 Mg at 3.02–3.51 Å, 2 Y at 3.12 Å
Mg ×2 at 0.0000 0.5000 0.2968; neighbours 8 Mg at 2.97–3.33 Å, 2 Co at 3.08 Å, 4 Y at 4.09 Å
Co ×2 at 0.5000 0.5000 0.1434; neighbours 8 Mg at 2.89–3.08 Å, 2 Y at 3.01 Å
Volume 175.6 Å³ per formula unit, formation energy 82 kJ/mol

---

# Relaxed crystal structures (±0.05 eV/atom)

### MgY4Co
Space group F-43m (No. 216), 96 atoms in the conventional cell
Cell: a = 13.627 Å
Y ×16 at 0.5949 0.0949 0.5949; neighbours 3 Co at 2.80 Å, 9 Y at 3.48–3.68 Å, 3 Mg at 3.51 Å
Y ×24 at 0.4375 0.2500 0.7500; neighbours 2 Co at 2.78 Å, 2 Mg at 3.53 Å, 10 Y at 3.61–3.68 Å
Y ×24 at 0.3125 0.5000 0.5000; neighbours 2 Mg at 3.30 Å, 2 Co at 3.48 Å, 10 Y at 3.48–3.61 Å
Mg ×16 at 0.8290 0.3290 0.8290; neighbours 3 Mg at 3.04 Å, 9 Y at 3.30–3.53 Å
Co ×16 at 0.8905 0.8905 0.8905; neighbours 9 Y at 2.78–3.48 Å
Volume 158.2 Å³ per formula unit, formation energy -0.134 eV/atom

### Mg6CoZn
Space group Amm2 (No. 38), 16 atoms in the conventional cell
Cell: a = 4.759 Å, b = 6.136 Å, c = 10.415 Å
Mg ×4 at 0.0000 0.7516 0.0846; neighbours 8 Mg at 2.97–3.09 Å, 2 Co at 2.99–3.05 Å, 2 Zn at 3.02 Å
Mg ×4 at 0.5000 0.7422 0.9104; neighbours 8 Mg at 2.88–3.17 Å, 2 Co at 2.92 Å, 2 Zn at 2.97 Å
Mg ×2 at 0.5000 0.5000 0.1698; neighbours 2 Zn at 2.93 Å, 10 Mg at 2.96–3.08 Å
Mg ×2 at 0.5000 0.5000 0.6739; neighbours 10 Mg at 2.88–3.17 Å, 2 Co at 2.89 Å
Zn ×2 at 0.0000 0.5000 0.3335; neighbours 10 Mg at 2.93–3.03 Å, 2 Co at 3.07 Å
Co ×2 at 0.0000 0.5000 0.8319; neighbours 10 Mg at 2.89–3.05 Å, 2 Zn at 3.07 Å
Volume 152.1 Å³ per formula unit, formation energy 0.107 eV/atom

### Mg14ZrCo
Space group Amm2 (No. 38), 32 atoms in the conventional cell
Cell: a = 10.030 Å, b = 6.121 Å, c = 11.128 Å
Mg ×2 at 0.0000 0.5000 0.6662; neighbours 12 Mg at 3.06–3.20 Å
Mg ×2 at 0.0000 0.0000 0.6689; neighbours 12 Mg at 3.06–3.25 Å
Mg ×4 at 0.5000 0.7615 0.4303; neighbours 8 Mg at 2.92–3.20 Å, 2 Co at 2.96–3.39 Å, 2 Zr at 3.15–3.20 Å
Mg ×4 at 0.0000 0.7461 0.4180; neighbours 12 Mg at 3.01–3.37 Å
Mg ×8 at 0.2603 0.7517 0.5832; neighbours 10 Mg at 2.95–3.34 Å, 1 Co at 2.97 Å, 1 Zr at 3.05 Å
Mg ×4 at 0.2467 0.0000 0.3300; neighbours 1 Zr at 3.04 Å, 11 Mg at 3.07–3.20 Å
Mg ×4 at 0.2789 0.5000 0.3176; neighbours 1 Co at 2.82 Å, 11 Mg at 3.01–3.37 Å
Zr ×2 at 0.5000 0.5000 0.6794; neighbours 10 Mg at 3.04–3.20 Å, 2 Co at 3.07 Å
Co ×2 at 0.5000 0.0000 0.6614; neighbours 10 Mg at 2.82–3.39 Å, 2 Zr at 3.07 Å
Volume 341.6 Å³ per formula unit, formation energy 0.067 eV/atom

### MnCo3
Space group Pm-3m (No. 221), 4 atoms in the conventional cell
Cell: a = 3.575 Å
Mn ×1 at 0.0000 0.0000 0.0000; neighbours 12 Co at 2.53 Å, 6 Mn at 3.58 Å
Co ×3 at 0.5000 0.5000 0.0000; neighbours 8 Co at 2.53 Å, 4 Mn at 2.53 Å
Volume 45.7 Å³ per formula unit, formation energy 0.048 eV/atom

### MnCo
Space group Pm-3m (No. 221), 2 atoms in the conventional cell
Cell: a = 2.866 Å
Mn ×1 at 0.5000 0.5000 0.5000; neighbours 8 Co at 2.48 Å, 6 Mn at 2.87 Å
Co ×1 at 0.0000 0.0000 0.0000; neighbours 8 Mn at 2.48 Å, 6 Co at 2.87 Å
Volume 23.5 Å³ per formula unit, formation energy -0.095 eV/atom

### MnCo3
Space group P6_3/mmc (No. 194), 8 atoms in the conventional cell
Cell: a = 5.037 Å, c = 4.153 Å
Mn ×2 at 0.6667 0.3333 0.2500; neighbours 12 Co at 2.52–2.55 Å, 6 Mn at 3.57 Å
Co ×6 at 0.3288 0.1644 0.7500; neighbours 8 Co at 2.48–2.55 Å, 4 Mn at 2.52–2.55 Å
Volume 45.6 Å³ per formula unit, formation energy 0.062 eV/atom